## Mg6MoSn polymorphs (computed, from a machine-learned potential, ±1.2 kcal/mol)

a) Amm2, 161.8 Å³ per formula unit, energy above the lowest 3.3 kcal/mol; a = 5.065 Å, b = 5.913 Å, c = 10.808 Å
   Mg (0.000, 0.252, 0.420): 8 Mg at 2.93–3.11 Å, 2 Mo at 3.07–3.09 Å, 2 Sn at 3.08 Å
   Mg (0.500, 0.738, 0.083): 8 Mg at 2.81–3.21 Å, 2 Mo at 3.05 Å, 2 Sn at 3.12 Å
   Mg (0.500, 0.000, 0.332): 10 Mg at 2.96–3.11 Å, 2 Sn at 3.08 Å
   Mg (0.500, 0.500, 0.322): 10 Mg at 2.95–3.21 Å, 2 Mo at 3.02 Å
   Sn (0.000, 0.000, 0.170): 2 Mo at 2.96 Å, 10 Mg at 3.08–3.12 Å
   Mo (0.000, 0.500, 0.171): 2 Sn at 2.96 Å, 10 Mg at 3.02–3.09 Å
b) Amm2, 161.5 Å³ per formula unit, energy above the lowest 0.0 kcal/mol; a = 4.951 Å, b = 6.170 Å, c = 10.573 Å
   Mg (0.500, 0.261, 0.085): 2 Sn at 2.93–3.19 Å, 8 Mg at 2.94–3.23 Å, 2 Mo at 3.01 Å
   Mg (0.500, 0.500, 0.833): 10 Mg at 3.04–3.07 Å, 2 Sn at 3.09 Å
   Mg (0.000, 0.253, 0.919): 8 Mg at 3.04–3.12 Å, 2 Mo at 3.04–3.08 Å, 2 Sn at 3.09 Å
   Mg (0.000, 0.500, 0.666): 10 Mg at 3.04–3.08 Å, 2 Mo at 3.08 Å
   Sn (0.500, 0.500, 0.325): 10 Mg at 2.93–3.19 Å, 2 Mo at 2.98 Å
   Mo (0.000, 0.500, 0.168): 2 Sn at 2.98 Å, 10 Mg at 3.01–3.08 Å

---

## Mg6MoW polymorphs (±5 kJ/mol)

a) Amm2, 151.4 Å³ per formula unit, relative energy 0.0 kJ/mol
   Mg: 8 Mg at 2.83–3.14 Å, 2 Mo at 2.90–3.26 Å, 2 W at 3.02 Å
   Mg: 10 Mg at 2.94–3.14 Å, 2 Mo at 2.95 Å
   Mg: 8 Mg at 2.83–3.15 Å, 2 W at 2.92–3.25 Å, 2 Mo at 3.03 Å
   Mg: 10 Mg at 2.94–3.15 Å, 2 W at 2.95 Å
   Mo: 2 W at 2.72 Å, 10 Mg at 2.90–3.26 Å
   W: 2 Mo at 2.72 Å, 10 Mg at 2.92–3.25 Å

b) Amm2, 150.6 Å³ per formula unit, relative energy 78.3 kJ/mol
   Mg: 8 Mg at 2.86–3.06 Å, 2 W at 3.04–3.06 Å, 2 Mo at 3.05 Å
   Mg: 8 Mg at 2.85–3.25 Å, 2 W at 2.98 Å, 2 Mo at 2.98 Å
   Mg: 10 Mg at 2.86–3.25 Å, 2 Mo at 2.88 Å
   Mg: 10 Mg at 2.85–3.25 Å, 2 W at 2.89 Å
   Mo: 2 W at 2.86 Å, 10 Mg at 2.88–3.05 Å
   W: 2 Mo at 2.86 Å, 10 Mg at 2.89–3.06 Å

---

## Mg6MoZn polymorphs (±1.2 kcal/mol)

1) Amm2, 155.2 Å³ per formula unit, energy above the lowest 0.0 kcal/mol; a = 4.379 Å, b = 7.532 Å, c = 9.412 Å
   Mg (0.000, 0.233, 0.116): 1 Zn at 2.69 Å, 9 Mg at 2.86–3.51 Å, 2 Mo at 2.97 Å
   Mg (0.000, 0.500, 0.899): 10 Mg at 2.86–3.19 Å, 2 Mo at 2.99 Å
   Mg (0.500, 0.210, 0.886): 2 Zn at 2.80 Å, 9 Mg at 2.95–3.38 Å, 2 Mo at 3.00–3.07 Å
   Mg (0.500, 0.500, 0.675): 10 Mg at 2.86–3.14 Å
   Zn (0.000, 0.500, 0.307): 6 Mg at 2.69–2.80 Å, 2 Mo at 2.83 Å
   Mo (0.500, 0.500, 0.115): 2 Zn at 2.83 Å, 10 Mg at 2.97–3.07 Å

2) Amm2, 154.2 Å³ per formula unit, energy above the lowest 6.3 kcal/mol; a = 4.825 Å, b = 5.978 Å, c = 10.696 Å
   Mg (0.000, 0.252, 0.422): 8 Mg at 2.97–3.03 Å, 2 Zn at 3.01–3.11 Å, 2 Mo at 3.04–3.08 Å
   Mg (0.500, 0.739, 0.086): 8 Mg at 2.86–3.22 Å, 2 Mo at 2.96 Å, 2 Zn at 3.00 Å
   Mg (0.500, 0.000, 0.323): 2 Zn at 2.93 Å, 10 Mg at 2.97–3.16 Å
   Mg (0.500, 0.500, 0.323): 2 Mo at 2.90 Å, 10 Mg at 2.91–3.22 Å
   Zn (0.000, 0.000, 0.167): 10 Mg at 2.93–3.11 Å, 2 Mo at 2.99 Å
   Mo (0.000, 0.500, 0.173): 10 Mg at 2.90–3.08 Å, 2 Zn at 2.99 Å

---

## Mg6NbAl polymorphs (±5 kJ/mol)

1) Amm2, 161.2 Å³ per formula unit, energy above the lowest 2.9 kJ/mol
   Mg: 8 Mg at 2.97–3.08 Å, 2 Al at 3.08–3.16 Å, 2 Nb at 3.10–3.14 Å
   Mg: 8 Mg at 2.88–3.21 Å, 2 Nb at 3.03 Å, 2 Al at 3.06 Å
   Mg: 10 Mg at 2.98–3.18 Å, 2 Al at 3.00 Å
   Mg: 2 Nb at 2.97 Å, 10 Mg at 2.98–3.21 Å
   Nb: 10 Mg at 2.97–3.14 Å, 2 Al at 2.98 Å
   Al: 2 Nb at 2.98 Å, 10 Mg at 3.00–3.16 Å

2) Amm2, 162.4 Å³ per formula unit, energy above the lowest 0.0 kJ/mol
   Mg: 1 Al at 2.92 Å, 8 Mg at 3.00–3.21 Å, 2 Nb at 3.01 Å
   Mg: 10 Mg at 3.00–3.13 Å, 2 Al at 3.11 Å
   Mg: 8 Mg at 3.01–3.15 Å, 2 Nb at 3.05–3.18 Å, 2 Al at 3.07 Å
   Mg: 10 Mg at 3.00–3.15 Å, 2 Nb at 3.10 Å
   Nb: 2 Al at 2.86 Å, 10 Mg at 3.01–3.18 Å
   Al: 2 Nb at 2.86 Å, 8 Mg at 2.92–3.11 Å

---

## Mg6NbB polymorphs (±1.2 kcal/mol)

1) Pm, 159.7 Å³ per formula unit, relative energy 28.4 kcal/mol; a = 6.418 Å, b = 3.732 Å, c = 7.014 Å, β = 108.0 °
   Mg: 0 to 2 B at 2.33–2.59 Å, 7 to 9 Mg at 2.85–3.46 Å, 1 to 2 Nb at 2.85–3.48 Å
   Nb: 1 B at 2.15 Å, 11 Mg at 2.85–3.48 Å, 2 Nb at 3.73 Å
   B: 1 Nb at 2.15 Å, 5 Mg at 2.33–2.59 Å

2) P1, 160.7 Å³ per formula unit, relative energy 0.0 kcal/mol; a = 3.260 Å, b = 9.798 Å, c = 10.414 Å, α = 75.0 °, β = 89.8 °, γ = 89.8 °
   Mg: 0 to 2 B at 2.45–2.70 Å, 8 to 12 Mg at 2.78–3.48 Å, 0 to 4 Nb at 2.89–3.22 Å
   Nb: 2 B at 2.15 Å, 9 to 10 Mg at 2.89–3.22 Å, 2 Nb at 3.26 Å
   B: 2 Nb at 2.15 Å, 5 Mg at 2.45–2.70 Å

---

## Mg6NbC polymorphs (±7 meV/atom)

1) Cm, 165.8 Å³ per formula unit, relative energy 50 meV/atom
   Mg: 9 Mg at 3.05–3.30 Å, 2 Nb at 3.05–3.22 Å
   Mg: 10 Mg at 2.89–3.25 Å
   Mg: 1 C at 2.11 Å, 8 Mg at 2.89–3.30 Å, 2 Nb at 3.04–3.06 Å
   Mg: 1 C at 2.19 Å, 2 Nb at 2.98–3.02 Å, 10 Mg at 3.00–3.26 Å
   Nb: 2 C at 2.11–2.30 Å, 10 Mg at 2.98–3.22 Å
   C: 3 Mg at 2.11–2.19 Å, 2 Nb at 2.11–2.30 Å

2) Pm, 166.8 Å³ per formula unit, relative energy 0 meV/atom
   Mg: 1 C at 2.25 Å, 11 Mg at 3.02–3.32 Å
   Mg: 1 C at 2.20 Å, 9 Mg at 3.02–3.32 Å, 1 Nb at 3.05 Å
   Mg: 9 Mg at 2.97–3.32 Å, 2 Nb at 3.07 Å
   Mg: 2 C at 2.17 Å, 2 Nb at 2.95 Å, 7 Mg at 2.96–3.41 Å
   Mg: 9 Mg at 2.97–3.52 Å, 2 Nb at 3.13 Å
   Mg: 9 Mg at 2.96–3.52 Å, 2 Nb at 3.06 Å
   Nb: 1 C at 1.91 Å, 9 Mg at 2.95–3.13 Å, 2 Nb at 3.32 Å
   C: 1 Nb at 1.91 Å, 4 Mg at 2.17–2.25 Å